Crystal structures (calculated, ±0.07 eV/atom)

### LiTiNF6
Space group P1 (No. 1), 72 atoms in the conventional cell
Cell: a = 7.417 Å, b = 10.887 Å, c = 12.920 Å, α = 89.93 °, β = 89.99 °, γ = 90.00 °
Li: neighbours 5 F at 1.93–1.95 Å
Ti: neighbours 5 F at 1.79–1.83 Å
N: neighbours 1 F at 1.32 Å
F: neighbours 0 to 1 N at 1.32 Å, 0 to 1 Ti at 1.79–1.83 Å, 0 to 1 Li at 1.93–1.95 Å
Volume 130.4 Å³ per formula unit, formation energy -2.369 eV/atom

### MnO2
Space group P1 (No. 1), 72 atoms in the conventional cell
Cell: a = 5.627 Å, b = 5.643 Å, c = 27.217 Å, α = 93.16 °, β = 90.47 °, γ = 119.82 °
Mn: neighbours 6 O at 1.79–2.21 Å, 0 to 4 Mn at 2.57–2.82 Å
O: neighbours 2 to 4 Mn at 1.79–2.21 Å
Volume 31.2 Å³ per formula unit, formation energy -1.736 eV/atom

### Ba3Fe2TeO9
Space group P6_3mc (No. 186), 30 atoms in the conventional cell
Cell: a = 5.741 Å, c = 14.150 Å
Ba ×2 at 0.3333 0.6667 0.0883; neighbours 12 O at 2.86–2.91 Å
Ba ×2 at 0.6667 0.3333 0.9038; neighbours 12 O at 2.88–3.02 Å
Ba ×2 at 0.0000 0.0000 0.2525; neighbours 12 O at 2.88–2.93 Å
Fe ×2 at 0.0000 0.0000 0.9908; neighbours 6 O at 1.92–2.17 Å
Fe ×2 at 0.3333 0.6667 0.8573; neighbours 6 O at 1.90–2.19 Å
Te ×2 at 0.6667 0.3333 0.1591; neighbours 6 O at 1.91–1.93 Å
O ×6 at 0.9697 0.4848 0.2447; neighbours 1 Te at 1.93 Å, 1 Fe at 2.19 Å, 4 Ba at 2.86–2.89 Å
O ×6 at 0.3458 0.1729 0.0846; neighbours 1 Te at 1.91 Å, 1 Fe at 2.17 Å, 4 Ba at 2.87–3.02 Å
O ×6 at 0.6707 0.8354 0.9201; neighbours 2 Fe at 1.90–1.92 Å, 4 Ba at 2.88–2.91 Å
Volume 201.9 Å³ per formula unit, formation energy -2.359 eV/atom

### PaAu2Hg
Space group Fm-3m (No. 225), 16 atoms in the conventional cell
Cell: a = 6.907 Å
Pa ×4 at 0.0000 0.0000 0.0000; neighbours 8 Au at 2.99 Å, 6 Hg at 3.45 Å, 12 Pa at 4.88 Å
Hg ×4 at 0.5000 0.5000 0.5000; neighbours 8 Au at 2.99 Å, 6 Pa at 3.45 Å
Au ×8 at 0.7500 0.7500 0.7500; neighbours 4 Pa at 2.99 Å, 4 Hg at 2.99 Å
Volume 82.4 Å³ per formula unit, formation energy -0.372 eV/atom

### TaOs2Al
Space group Fm-3m (No. 225), 16 atoms in the conventional cell
Cell: a = 6.168 Å
Ta ×4 at 0.0000 0.5000 0.5000; neighbours 8 Os at 2.67 Å, 6 Al at 3.08 Å
Al ×4 at 0.5000 0.5000 0.5000; neighbours 8 Os at 2.67 Å, 6 Ta at 3.08 Å
Os ×8 at 0.7500 0.2500 0.7500; neighbours 4 Ta at 2.67 Å, 4 Al at 2.67 Å, 6 Os at 3.08 Å
Volume 58.7 Å³ per formula unit, formation energy -0.568 eV/atom

### CaMn2O4
Space group C2/c (No. 15), 56 atoms in the conventional cell
Cell: a = 10.744 Å, b = 5.521 Å, c = 11.551 Å, β = 90.37 °
Ca ×4 at 0.0000 0.4660 0.2500; neighbours 6 O at 2.27–2.40 Å
Ca ×4 at 0.7500 0.7500 0.0000; neighbours 6 O at 2.26–2.33 Å
Mn ×8 at 0.5286 0.2541 0.0212; neighbours 5 O at 1.90–2.25 Å
Mn ×8 at 0.7225 0.4995 0.7680; neighbours 5 O at 1.86–2.30 Å
O ×8 at 0.9117 0.5082 0.0696; neighbours 2 Mn at 1.90–1.93 Å, 2 Ca at 2.30–2.33 Å
O ×8 at 0.9080 0.9948 0.0754; neighbours 3 Mn at 1.91–2.30 Å, 1 Ca at 2.33 Å
O ×8 at 0.8359 0.7426 0.8219; neighbours 2 Mn at 1.86–1.91 Å, 2 Ca at 2.26 Å
O ×8 at 0.8457 0.2607 0.8226; neighbours 3 Mn at 1.92–2.25 Å, 1 Ca at 2.40 Å
Volume 85.6 Å³ per formula unit, formation energy -2.384 eV/atom

### La2Ir3Ge5
Space group Ibam (No. 72), 40 atoms in the conventional cell
Cell: a = 10.205 Å, b = 11.961 Å, c = 6.077 Å
La ×8 at 0.2306 0.8680 0.0000; neighbours 10 Ge at 3.01–3.34 Å, 7 Ir at 3.18–3.52 Å, 4 La at 4.17–4.38 Å
Ge ×8 at 0.5000 0.7731 0.2500; neighbours 3 Ir at 2.47–2.71 Å, 2 Ge at 2.68 Å, 4 La at 3.27–3.34 Å
Ge ×4 at 0.0000 0.0000 0.2500; neighbours 4 Ir at 2.52 Å, 4 La at 3.22 Å
Ge ×8 at 0.3423 0.8991 0.5000; neighbours 3 Ir at 2.41–2.52 Å, 2 Ge at 2.68 Å, 4 La at 3.01–3.28 Å
Ir ×8 at 0.3898 0.6400 0.0000; neighbours 5 Ge at 2.41–2.52 Å, 5 La at 3.18–3.48 Å
Ir ×4 at 0.5000 0.0000 0.7500; neighbours 6 Ge at 2.52–2.71 Å, 2 Ir at 3.04 Å, 4 La at 3.52 Å
Volume 185.5 Å³ per formula unit, formation energy -0.814 eV/atom

### Li5Co4AlO10
Space group R-3m (No. 166), 60 atoms in the conventional cell
Cell: a = 2.798 Å, c = 69.802 Å
Li ×6 at 0.0000 0.0000 0.3999; neighbours 6 O at 2.07 Å
Li ×3 at 0.6667 0.3333 0.3333; neighbours 6 O at 2.07 Å
Li ×6 at 0.3333 0.6667 0.4664; neighbours 6 O at 2.07–2.10 Å
Al ×3 at 0.0000 0.0000 0.5000; neighbours 6 O at 1.91 Å
Co ×6 at 0.3333 0.6667 0.5669; neighbours 6 O at 1.91 Å
Co ×6 at 0.6667 0.3333 0.6334; neighbours 6 O at 1.91 Å
O ×6 at 0.3333 0.6667 0.4185; neighbours 3 Co at 1.91 Å, 3 Li at 2.07 Å
O ×6 at 0.3333 0.6667 0.6188; neighbours 3 Co at 1.91 Å, 3 Li at 2.07 Å
O ×6 at 0.0000 0.0000 0.3520; neighbours 3 Co at 1.91 Å, 3 Li at 2.07 Å
O ×6 at 0.6667 0.3333 0.4855; neighbours 3 Al at 1.91 Å, 3 Li at 2.10 Å
O ×6 at 0.0000 0.0000 0.5522; neighbours 3 Co at 1.91 Å, 3 Li at 2.07 Å
Volume 157.7 Å³ per formula unit, formation energy -2.039 eV/atom